# Crystal structure (calculated, ±0.03 eV per atom)

### Pb5Cr3F19
Space group Cm (No. 8), 108 atoms in the conventional cell
Cell: a = 7.489 Å, b = 20.140 Å, c = 10.756 Å, β = 110.11 °
Cr ×4 at 0.4870 0.8394 0.5013; neighbours 6 F at 1.89–1.92 Å
Cr ×2 at 0.8194 0.0000 0.1716; neighbours 6 F at 1.88–1.92 Å
Cr ×2 at 0.1491 0.0000 0.8167; neighbours 6 F at 1.89–1.92 Å
Cr ×4 at 0.9354 0.7501 0.0034; neighbours 6 F at 1.88–1.93 Å
Pb ×2 at 0.1323 0.0000 0.4838; neighbours 8 F at 2.39–2.77 Å
Pb ×4 at 0.2044 0.5999 0.8475; neighbours 6 F at 2.31–2.95 Å
Pb ×4 at 0.1238 0.8262 0.6996; neighbours 8 F at 2.35–2.94 Å
Pb ×2 at 0.6394 0.0000 0.4984; neighbours 10 F at 2.39–2.94 Å
Pb ×4 at 0.3447 0.9002 0.1515; neighbours 7 F at 2.37–2.72 Å
Pb ×4 at 0.4255 0.6752 0.3004; neighbours 6 F at 2.32–2.75 Å
F ×4 at 0.0212 0.8838 0.4971; neighbours 3 Pb at 2.32–2.50 Å
F ×4 at 0.5859 0.8745 0.3730; neighbours 1 Cr at 1.91 Å, 2 Pb at 2.50–2.83 Å
F ×4 at 0.5171 0.5648 0.2419; neighbours 1 Cr at 1.92 Å, 2 Pb at 2.47–2.77 Å
F ×4 at 0.7576 0.6800 0.3563; neighbours 1 Cr at 1.92 Å, 1 Pb at 2.35 Å
F ×2 at 0.3030 0.5000 0.3426; neighbours 1 Cr at 1.88 Å, 2 Pb at 2.39–2.41 Å
F ×4 at 0.7177 0.8705 0.6319; neighbours 1 Cr at 1.92 Å, 2 Pb at 2.43–2.94 Å
F ×4 at 0.8525 0.6641 0.9396; neighbours 1 Cr at 1.89 Å, 2 Pb at 2.57–2.64 Å
F ×4 at 0.8579 0.7820 0.8284; neighbours 1 Cr at 1.88 Å, 3 Pb at 2.68–2.93 Å
F ×4 at 0.7840 0.5661 0.7567; neighbours 1 Cr at 1.91 Å, 1 Pb at 2.45 Å
F ×4 at 0.1439 0.5724 0.1240; neighbours 1 Cr at 1.91 Å, 1 Pb at 2.42 Å
F ×2 at 0.3082 0.0000 0.9964; neighbours 1 Cr at 1.89 Å, 2 Pb at 2.56 Å
F ×4 at 0.5668 0.7511 0.4940; neighbours 1 Cr at 1.89 Å, 2 Pb at 2.51–2.62 Å
F ×4 at 0.4058 0.8151 0.6458; neighbours 1 Cr at 1.92 Å, 1 Pb at 2.38 Å
F ×4 at 0.3957 0.9259 0.5108; neighbours 1 Cr at 1.89 Å, 2 Pb at 2.40 Å
F ×4 at 0.4995 0.7820 0.1786; neighbours 1 Cr at 1.89 Å, 2 Pb at 2.62–2.67 Å
F ×4 at 0.1848 0.7278 0.0042; neighbours 2 Cr at 1.92 Å
F ×2 at 0.8977 0.5000 0.2752; neighbours 3 Pb at 2.37–2.46 Å
F ×2 at 0.4735 0.5000 0.6417; neighbours 1 Cr at 1.89 Å, 2 Pb at 2.39–2.45 Å
F ×2 at 0.8290 0.0000 0.9989; neighbours 1 Cr at 1.88 Å, 2 Pb at 2.56 Å
F ×4 at 0.0097 0.9273 0.8551; neighbours 1 Cr at 1.92 Å, 2 Pb at 2.32–2.94 Å
F ×4 at 0.5045 0.6637 0.0694; neighbours 1 Cr at 1.88 Å, 3 Pb at 2.72–2.95 Å
F ×2 at 0.6471 0.0000 0.7356; neighbours 3 Pb at 2.31–2.53 Å
Volume 380.9 Å³ per formula unit, formation energy -71.39 eV per formula unit